Relaxed crystal structure (computed, from a machine-learned potential, ±0.7 kcal/mol per atom)

### Mg2Co3MnS8
Space group R-3m (No. 166), 42 atoms in the conventional cell
Cell: a = 6.957 Å, c = 17.153 Å
Mg ×6 at 0.3333 0.6667 0.7918; neighbours 4 S at 2.39–2.44 Å
Mn ×3 at 0.6667 0.3333 0.8333; neighbours 6 S at 2.41 Å
Co ×9 at 0.3333 0.1667 0.6667; neighbours 6 S at 2.28–2.31 Å
S ×18 at 0.9653 0.4827 0.7395; neighbours 2 Co at 2.28 Å, 1 Mg at 2.39 Å, 1 Mn at 2.41 Å
S ×6 at 0.0000 0.0000 0.7328; neighbours 3 Co at 2.31 Å, 1 Mg at 2.44 Å
Volume 239.6 Å³ per formula unit, formation energy −265 kcal/mol